Relaxed crystal structures (calculated, ±1.2 kcal/mol per atom)

### Np2SO10
Space group P2_1/c (No. 14), 52 atoms in the conventional cell
Cell: a = 10.564 Å, b = 5.671 Å, c = 12.375 Å, β = 96.43 °
Np ×4 at 0.3853 0.7887 0.1592; neighbours 7 O at 1.81–2.55 Å
Np ×4 at 0.0936 0.2995 0.1600; neighbours 7 O at 1.81–2.58 Å
S ×4 at 0.2371 0.5851 0.3879; neighbours 4 O at 1.46–1.49 Å
O ×4 at 0.1127 0.6726 0.4108; neighbours 1 S at 1.46 Å, 1 Np at 2.37 Å
O ×4 at 0.3163 0.5333 0.4894; neighbours 1 S at 1.46 Å, 1 Np at 2.37 Å
O ×4 at 0.3010 0.7639 0.3258; neighbours 1 S at 1.48 Å, 1 Np at 2.34 Å
O ×4 at 0.2208 0.3643 0.3232; neighbours 1 S at 1.49 Å, 1 Np at 2.33 Å
O ×4 at 0.5110 0.6804 0.0818; neighbours 1 Np at 1.83 Å
O ×4 at 0.0950 0.3205 0.0131; neighbours 1 Np at 1.82 Å
O ×4 at 0.2841 0.5360 0.1265; neighbours 2 Np at 1.81–2.49 Å
O ×4 at 0.4668 0.0581 0.2050; neighbours 2 Np at 1.81–2.53 Å
O ×4 at 0.0162 0.5691 0.1970; neighbours 2 Np at 1.82–2.58 Å
O ×4 at 0.1788 0.0215 0.1603; neighbours 2 Np at 1.81–2.55 Å
Volume 184.2 Å³ per formula unit, formation energy -636 kcal/mol

### K3B3O10
Space group P1 (No. 1), 32 atoms in the conventional cell
Cell: a = 8.100 Å, b = 8.125 Å, c = 8.428 Å, α = 85.47 °, β = 89.74 °, γ = 64.12 °
K ×1 at 0.0885 0.8946 0.6127; neighbours 8 O at 2.51–3.40 Å
K ×1 at 0.8972 0.1230 0.0786; neighbours 7 O at 2.50–3.47 Å
K ×1 at 0.3581 0.3110 0.7338; neighbours 10 O at 2.68–3.22 Å
K ×1 at 0.6740 0.7391 0.2038; neighbours 9 O at 2.62–2.99 Å
K ×1 at 0.2751 0.3016 0.2363; neighbours 11 O at 2.67–3.38 Å
K ×1 at 0.6713 0.6861 0.7234; neighbours 10 O at 2.66–3.34 Å
B ×1 at 0.1463 0.6633 0.9661; neighbours 4 O at 1.41–1.54 Å
B ×1 at 0.8491 0.3540 0.4233; neighbours 4 O at 1.42–1.57 Å
B ×1 at 0.6697 0.1737 0.4396; neighbours 4 O at 1.41–1.54 Å
B ×1 at 0.3225 0.8455 0.9723; neighbours 4 O at 1.41–1.55 Å
B ×1 at 0.4868 0.5067 0.9610; neighbours 3 O at 1.30–1.41 Å
B ×1 at 0.5227 0.5011 0.4998; neighbours 3 O at 1.30–1.42 Å
O ×1 at 0.3153 0.5043 0.9873; neighbours 2 B at 1.41 Å, 2 K at 2.67 Å
O ×1 at 0.6907 0.5087 0.4661; neighbours 2 B at 1.42 Å, 2 K at 2.66–2.75 Å
O ×1 at 0.5129 0.3418 0.4530; neighbours 2 B at 1.41 Å, 2 K at 2.72–2.80 Å
O ×1 at 0.4847 0.6784 0.9832; neighbours 2 B at 1.41 Å, 2 K at 2.62–2.67 Å
O ×1 at 0.0236 0.6429 0.8383; neighbours 1 O at 1.47 Å, 1 B at 1.54 Å, 3 K at 2.88–3.06 Å
O ×1 at 0.9153 0.3745 0.2667; neighbours 1 B at 1.45 Å, 3 K at 2.72–2.75 Å
O ×1 at 0.6366 0.0641 0.3138; neighbours 1 O at 1.47 Å, 1 B at 1.53 Å, 3 K at 2.76–3.05 Å
O ×1 at 0.3470 0.9885 0.8581; neighbours 1 O at 1.47 Å, 1 B at 1.53 Å, 3 K at 2.78–3.31 Å
O ×1 at 0.0104 0.6577 0.0904; neighbours 1 O at 1.47 Å, 1 B at 1.53 Å, 3 K at 2.70–3.47 Å
O ×1 at 0.9980 0.3451 0.5462; neighbours 1 O at 1.32 Å, 1 B at 1.57 Å, 4 K at 3.22–3.40 Å
O ×1 at 0.6796 0.0229 0.5670; neighbours 1 O at 1.46 Å, 1 B at 1.54 Å, 3 K at 2.97–3.07 Å
O ×1 at 0.3143 0.9643 0.1094; neighbours 1 O at 1.47 Å, 1 B at 1.55 Å, 3 K at 2.76–3.05 Å
O ×1 at 0.1565 0.8333 0.9449; neighbours 2 B at 1.41 Å, 2 K at 2.70–2.82 Å
O ×1 at 0.8402 0.1821 0.4266; neighbours 2 B at 1.42 Å, 2 K at 2.70–3.01 Å
O ×1 at 0.6305 0.3656 0.9186; neighbours 1 B at 1.30 Å, 3 K at 2.50–3.11 Å
O ×1 at 0.3907 0.6273 0.5722; neighbours 1 B at 1.30 Å, 3 K at 2.51–2.93 Å
O ×1 at 0.5974 0.9588 0.4462; neighbours 2 O at 1.46 Å, 3 K at 2.71–3.26 Å
O ×1 at 0.3963 0.0547 0.9990; neighbours 2 O at 1.47 Å, 3 K at 2.81–2.99 Å
O ×1 at 0.9396 0.5809 0.9700; neighbours 2 O at 1.47 Å, 3 K at 2.81–3.38 Å
O ×1 at 0.1589 0.2040 0.5301; neighbours 1 O at 1.32 Å, 3 K at 2.79–2.85 Å
Volume 248.6 Å³ per formula unit, formation energy -638 kcal/mol

### KBaN
Space group R3m (No. 160), 9 atoms in the conventional cell
Cell: a = 4.110 Å, c = 21.301 Å
K ×3 at 0.3333 0.6667 0.2464; neighbours 3 N at 2.89 Å
Ba ×3 at 0.6667 0.3333 0.3751; neighbours 3 N at 2.61 Å
N ×3 at 0.0000 0.0000 0.3241; neighbours 3 Ba at 2.61 Å, 3 K at 2.89 Å
Volume 103.9 Å³ per formula unit, formation energy -1 kcal/mol

### MgLa2
Space group C2/m (No. 12), 12 atoms in the conventional cell
Cell: a = 12.516 Å, b = 3.823 Å, c = 8.821 Å, β = 110.72 °
La ×4 at 0.8360 0.5000 0.8955; neighbours 3 Mg at 3.43–4.00 Å, 10 La at 3.66–3.86 Å
La ×4 at 0.5139 0.5000 0.7219; neighbours 5 Mg at 3.44–3.85 Å, 9 La at 3.66–5.04 Å
Mg ×4 at 0.6850 0.0000 0.5672; neighbours 2 Mg at 3.01 Å, 8 La at 3.43–4.00 Å
Volume 98.7 Å³ per formula unit, formation energy -4 kcal/mol